## Crystal structure (computed, ±3 kJ/mol per atom)

Eu3As2S8
Space group R-3c (No. 167), 78 atoms in the conventional cell
Cell: a = 9.166 Å, c = 27.494 Å
Eu ×18 at 0.0126 0.3460 0.4167
As ×12 at 0.6667 0.3333 0.4929
S ×36 at 0.5716 0.8694 0.4815
S ×12 at 0.0000 0.0000 0.5803
Volume 333.4 Å³ per formula unit, formation energy -1584 kJ/mol